Mixtures of solids and their lowest-energy products at 0 K (computed, machine-learned potential)

PBr3 + WBr4: no products of lower energy found
H2O + PdO: no products of lower energy found
GaCl3 + La = Ga + LaCl3   -132 ± 2 kcal/mol
OsCl4 + 2 Hg = Os + 2 HgCl2   -52 ± 3 kcal/mol
TmN + AcN: no products of lower energy found
OsTe2 + Sc2Te3: no products of lower energy found
NbF5 + Tl: no products of lower energy found
PuF4 + MoF6: no products of lower energy found
Hg2Cl2 + Re: no products of lower energy found
Tm2S3 + Li2S: no products of lower energy found

---

3 HfO2 + 4 Tm -> 3 Hf + 2 Tm2O3   -4.50 ± 0.3 eV
Sm2O3 + In2O3 -> 2 SmInO3   -0.03 ± 0.17 eV
8 Li2S + 8 P2S3 -> P4S3 + P4S5 + 8 Li2PS3   -7.78 ± 0.9 eV
BiI3 + LaI3: no products of lower energy found
HCl + MnCl2: no products of lower energy found
Tm2O3 + 2 Lu -> 2 Tm + Lu2O3   -0.17 ± 0.14 eV
RhBr3 + Ga -> Rh + GaBr3   -1.79 ± 0.1 eV
3 GeCl4 + 4 Pm -> 3 Ge + 4 PmCl3   -23.20 ± 0.4 eV
AsF5 + Pd: no products of lower energy found
PbS2 + 4 Li -> Pb + 2 Li2S   -8.35 ± 0.2 eV